Relaxed crystal structures (computed, from a machine-learned potential, ±0.05 eV/atom)

Rb2PtP2
Space group Cmcm (No. 63), 20 atoms in the conventional cell
Cell: a = 6.424 Å, b = 14.355 Å, c = 6.024 Å
Rb ×4 at 0.0000 0.2105 0.7500
Rb ×4 at 0.5000 0.0807 0.7500
P ×8 at 0.3297 0.3941 0.7500
Pt ×4 at 0.0000 0.0000 0.5000
Volume 138.9 Å³ per formula unit, formation energy −0.539 eV/atom

PtSi2P2
Space group P2_1 (No. 4), 40 atoms in the conventional cell
Cell: a = 6.004 Å, b = 9.504 Å, c = 11.984 Å, β = 103.05 °
Si ×2 at 0.5410 0.5592 0.6782
Si ×2 at 0.9490 0.2096 0.3301
Si ×2 at 0.7502 0.6844 0.9367
Si ×2 at 0.7544 0.9151 0.4154
Si ×2 at 0.7416 0.4329 0.0739
Si ×2 at 0.4670 0.3629 0.1688
Si ×2 at 0.9413 0.2347 0.1386
Si ×2 at 0.0453 0.5748 0.3361
P ×2 at 0.5702 0.7099 0.3605
P ×2 at 0.7340 0.2501 0.5689
P ×2 at 0.2596 0.5638 0.1097
P ×2 at 0.9515 0.3993 0.8248
P ×2 at 0.5445 0.7267 0.1701
P ×2 at 0.7500 0.0353 0.0811
P ×2 at 0.2292 0.3712 0.3965
P ×2 at 0.2345 0.0224 0.5717
Pt ×2 at 0.4063 0.9592 0.1272
Pt ×2 at 0.9115 0.6552 0.1430
Pt ×2 at 0.5907 0.2982 0.3643
Pt ×2 at 0.8924 0.4798 0.6285
Volume 83.3 Å³ per formula unit, formation energy −0.341 eV/atom


Relaxed crystal structures (±0.05 eV per atom)

### Pt5SnP
Space group P4/mmm (No. 123), 7 atoms in the conventional cell
Cell: a = 3.937 Å, c = 6.998 Å
Sn ×1 at 0.0000 0.0000 0.0000
P ×1 at 0.5000 0.5000 0.5000
Pt ×1 at 0.5000 0.5000 0.0000
Pt ×4 at 0.5000 0.0000 0.7025
Volume 108.5 Å³ per formula unit, formation energy -2.65 eV per formula unit

### SrPtP
Space group P-6m2 (No. 187), 3 atoms in the conventional cell
Cell: a = 4.080 Å, c = 4.480 Å
Sr ×1 at 0.3333 0.6667 0.5000
P ×1 at 0.0000 0.0000 0.0000
Pt ×1 at 0.6667 0.3333 0.0000
Volume 64.6 Å³ per formula unit, formation energy -3.26 eV per formula unit